## Crystal structures (computed, machine-learned potential, ±0.05 eV/atom)

### Na5AlH8O8
Space group P4_12_12 (No. 92), 88 atoms in the conventional cell
Cell: a = 9.233 Å, c = 9.509 Å
Na ×4 at 0.1212 0.1212 0.0000
Na ×8 at 0.6123 0.8668 0.2837
Na ×8 at 0.8815 0.6311 0.2252
Al ×4 at 0.6281 0.6281 0.0000
H ×8 at 0.7147 0.8609 0.0637
H ×8 at 0.9576 0.8838 0.2154
H ×8 at 0.7647 0.6500 0.4385
H ×8 at 0.6360 0.5265 0.2322
O ×8 at 0.6319 0.6260 0.2039
O ×8 at 0.8592 0.6245 0.4725
O ×8 at 0.8649 0.9196 0.2447
O ×8 at 0.6258 0.8366 0.0161
Volume 202.6 Å³ per formula unit, formation energy -1.683 eV/atom

### SrMnO3
Space group C222_1 (No. 20), 40 atoms in the conventional cell
Cell: a = 5.432 Å, b = 9.393 Å, c = 9.055 Å
Sr ×4 at 0.0000 0.8368 0.7500
Sr ×4 at 0.5183 0.0000 0.5000
Mn ×8 at 0.0159 0.8326 0.3869
O ×8 at 0.2284 0.0912 0.7637
O ×4 at 0.0000 0.6794 0.2500
O ×8 at 0.2093 0.7495 0.9843
O ×4 at 0.9600 0.0000 0.0000
Volume 57.8 Å³ per formula unit, formation energy -2.562 eV/atom

### RhTe
Space group P6_3/mmc (No. 194), 4 atoms in the conventional cell
Cell: a = 3.996 Å, c = 5.651 Å
Te ×2 at 0.3333 0.6667 0.2500
Rh ×2 at 0.0000 0.0000 0.0000
Volume 39.1 Å³ per formula unit, formation energy -0.350 eV/atom
Same arrangement of atoms: IrSb, IrSn, VTe, PdBi